Crystal structures (computed, ±3 kJ/mol per atom)

La3Si2S8Br
Space group C2/c (No. 15), 56 atoms in the conventional cell
Cell: a = 15.708 Å, b = 7.817 Å, c = 10.937 Å, β = 97.14 °
La ×8 at 0.3069 0.3815 0.3164
La ×4 at 0.5000 0.8931 0.2500
Si ×8 at 0.3398 0.9668 0.4698
S ×8 at 0.3508 0.0959 0.1582
S ×8 at 0.2834 0.4264 0.5843
S ×8 at 0.3528 0.2450 0.8552
S ×8 at 0.0656 0.3465 0.5481
Br ×4 at 0.5000 0.5066 0.7500
Volume 333.2 Å³ per formula unit, formation energy -2473 kJ/mol

---

La5Sb3Br
Space group P6_3/mcm (No. 193), 18 atoms in the conventional cell
Cell: a = 9.603 Å, c = 6.660 Å
La ×6 at 0.2749 0.0000 0.2500
La ×4 at 0.6667 0.3333 0.5000
Sb ×6 at 0.6177 0.6177 0.7500
Br ×2 at 0.0000 0.0000 0.5000
Volume 266.0 Å³ per formula unit, formation energy -1244 kJ/mol
Same arrangement of atoms: Ta5Si3N, La5Sn3Cl, Zr5Sn3Se, Pb3La5I